# Crystal structures of Mo5O14 (computed, ±7 meV/atom)

a) P2_1/c, 277.4 Å³ per formula unit, relative energy 2 meV/atom; a = 6.675 Å, b = 5.421 Å, c = 31.306 Å, β = 101.6 °
   Mo: 4 to 6 O at 1.74–2.15 Å
   O: 2 Mo at 1.74–2.15 Å

b) P1, 260.5 Å³ per formula unit, relative energy 0 meV/atom; a = 3.929 Å, b = 23.010 Å, c = 23.054 Å, α = 90.0 °, β = 90.1 °, γ = 90.1 °
   Mo: 6 to 7 O at 1.71–2.22 Å
   O: 2 to 3 Mo at 1.71–2.22 Å

# Crystal structures of Mo5Si3

A) P6_3/mcm, 114.8 Å³ per formula unit, energy above the lowest 92 meV/atom; a = 7.249 Å, c = 5.044 Å
   Si (0.394, 0.394, 0.250): 9 Mo at 2.49–2.76 Å
   Mo (0.667, 0.333, 0.500): 8 Mo at 2.52–3.08 Å, 6 Si at 2.56 Å
   Mo (0.760, 0.760, 0.250): 5 Si at 2.49–2.76 Å, 10 Mo at 3.02–3.08 Å

B) I4/mcm, 113.3 Å³ per formula unit, energy above the lowest 0 meV/atom; a = 9.616 Å, c = 4.900 Å
   Si (0.167, 0.667, 0.000): 10 Mo at 2.52–2.80 Å
   Si (0.000, 0.000, 0.750): 2 Si at 2.45 Å, 8 Mo at 2.58 Å
   Mo (0.724, 0.577, 0.000): 6 Si at 2.52–2.80 Å, 9 Mo at 2.71–3.22 Å
   Mo (0.000, 0.500, 0.750): 10 Mo at 2.45–3.02 Å, 4 Si at 2.58 Å